# Crystal structures (computed, ±0.7 kcal/mol per atom)

MgMn3TeO8
Space group Cm (No. 8), 26 atoms in the conventional cell
Cell: a = 10.962 Å, b = 5.916 Å, c = 5.710 Å, β = 116.26 °
Mg ×2; neighbours 5 O at 2.02–2.09 Å
Mn ×4; neighbours 6 O at 1.91–2.31 Å
Mn ×2; neighbours 6 O at 1.87–2.01 Å
Te ×2; neighbours 5 O at 1.95–2.20 Å
O ×2; neighbours 3 Mn at 1.92–1.98 Å
O ×4; neighbours 2 Mn at 1.93–2.29 Å, 1 Te at 2.06 Å, 1 Mg at 2.09 Å
O ×2; neighbours 2 Mn at 1.91 Å, 1 Mg at 2.02 Å
O ×2; neighbours 3 Mn at 1.94–2.01 Å
O ×4; neighbours 2 Mn at 1.87–2.31 Å, 1 Mg at 2.04 Å, 1 Te at 2.20 Å
O ×2; neighbours 1 Te at 1.95 Å, 2 Mn at 1.97 Å
Volume 166.0 Å³ per formula unit, formation energy -527 kcal/mol

MgMn4Ti2O12
Space group P1 (No. 1), 19 atoms in the conventional cell
Cell: a = 5.019 Å, b = 5.027 Å, c = 9.579 Å, α = 96.06 °, β = 94.99 °, γ = 117.74 °
Mg ×1; neighbours 6 O at 2.05–2.19 Å
Ti ×1; neighbours 6 O at 1.83–2.15 Å, 1 Mn at 2.83 Å
Ti ×1; neighbours 6 O at 1.84–2.12 Å, 1 Mn at 2.81 Å
Mn ×1; neighbours 6 O at 1.85–1.96 Å, 1 Ti at 2.81 Å
Mn ×1; neighbours 6 O at 1.88–1.97 Å, 1 Ti at 2.83 Å
Mn ×1; neighbours 6 O at 1.91–2.27 Å
Mn ×1; neighbours 6 O at 1.93–2.19 Å
O ×1; neighbours 2 Mn at 1.88–2.27 Å, 1 Ti at 1.99 Å, 1 Mg at 2.05 Å
O ×1; neighbours 1 Ti at 1.90 Å, 2 Mn at 1.90 Å
O ×1; neighbours 2 Mn at 1.91–2.19 Å, 1 Ti at 1.97 Å, 1 Mg at 2.08 Å
O ×1; neighbours 1 Ti at 1.84 Å, 2 Mn at 1.85–2.19 Å
O ×1; neighbours 2 Mn at 1.89–1.94 Å, 1 Ti at 1.94 Å
O ×1; neighbours 2 Mn at 1.92–1.97 Å, 1 Mg at 2.10 Å, 1 Ti at 2.12 Å
O ×1; neighbours 1 Ti at 1.89 Å, 2 Mn at 1.91 Å
O ×1; neighbours 1 Ti at 1.83 Å, 2 Mn at 1.88–2.18 Å
O ×1; neighbours 2 Mn at 1.94 Å, 1 Ti at 2.12 Å, 1 Mg at 2.19 Å
O ×1; neighbours 2 Mn at 1.96 Å, 1 Ti at 2.07 Å, 1 Mg at 2.14 Å
O ×1; neighbours 2 Mn at 1.89–1.93 Å, 1 Ti at 1.93 Å
O ×1; neighbours 2 Mn at 1.92 Å, 1 Mg at 2.13 Å, 1 Ti at 2.15 Å
Volume 210.2 Å³ per formula unit, formation energy -1042 kcal/mol

MgMnTiO4
Space group Cm (No. 8), 14 atoms in the conventional cell
Cell: a = 10.877 Å, b = 3.428 Å, c = 5.011 Å, β = 108.87 °
Mg ×2; neighbours 6 O at 2.02–2.30 Å
Ti ×2; neighbours 5 O at 1.76–1.97 Å
Mn ×2; neighbours 5 O at 1.99–2.32 Å
O ×2; neighbours 1 Ti at 1.96 Å, 1 Mn at 1.99 Å, 2 Mg at 2.08 Å
O ×2; neighbours 1 Ti at 1.76 Å, 2 Mg at 2.30 Å, 1 Mn at 2.32 Å
O ×2; neighbours 1 Ti at 1.97 Å, 1 Mg at 2.02 Å, 2 Mn at 2.08 Å
O ×2; neighbours 2 Ti at 1.92 Å, 1 Mg at 2.07 Å, 1 Mn at 2.12 Å
Volume 88.4 Å³ per formula unit, formation energy -454 kcal/mol


# Crystal structure

### MgMn2Ti2O6
Space group P-1 (No. 2), 11 atoms in the conventional cell
Cell: a = 5.151 Å, b = 5.156 Å, c = 5.888 Å, α = 65.76 °, β = 64.52 °, γ = 60.11 °
Mg ×1 at 0.5000 0.5000 0.5000; neighbours 6 O at 2.03–2.08 Å
Ti ×2 at 0.1419 0.1471 0.5487; neighbours 6 O at 1.95–2.22 Å, 1 Mn at 2.77 Å
Mn ×2 at 0.3270 0.3296 0.0116; neighbours 6 O at 2.13–2.30 Å, 1 Ti at 2.77 Å
O ×2 at 0.9102 0.2614 0.2695; neighbours 2 Ti at 2.03–2.16 Å, 1 Mg at 2.03 Å, 2 Mn at 2.13–2.23 Å
O ×2 at 0.2479 0.5590 0.2828; neighbours 2 Ti at 1.95–2.22 Å, 1 Mg at 2.03 Å, 2 Mn at 2.15–2.30 Å
O ×2 at 0.5395 0.9204 0.2853; neighbours 2 Ti at 2.07 Å, 1 Mg at 2.08 Å, 2 Mn at 2.16–2.26 Å
Volume 118.5 Å³ per formula unit, formation energy -667 kcal/mol